Reactions of SnSe2 with selenides of the alkali metals (computed, machine-learned potential, ±0.18 eV)

element  reaction                   energy per formula unit of product (eV)
Li       Li2Se + SnSe2 -> Li2SnSe3  -0.17
Na       Na2Se + SnSe2 -> Na2SnSe3  -0.51
K        K2Se + SnSe2 -> K2SnSe3    -1.09
Rb       Rb2Se + SnSe2 -> Rb2SnSe3  -1.31
Cs       Cs2Se + SnSe2 -> Cs2SnSe3  -1.49


Reactions of Ga2Se3 with selenides of group 12 (±5 kcal/mol)

element  reaction                  energy per formula unit of product (kcal/mol)
Zn       ZnSe + Ga2Se3 → ZnGa2Se4  -5
Cd       CdSe + Ga2Se3 → CdGa2Se4  -5
Hg       HgSe + Ga2Se3 → HgGa2Se4  -6


Reactions of TeSe2 with selenides of the alkali metals (±0.18 eV)

element,reaction,reaction energy per formula unit formed (eV)
Li,Li2Se + TeSe2 → Li2TeSe3,-0.07
Na,Na2Se + TeSe2 → Na2TeSe3,-0.66
K,K2Se + TeSe2 → K2TeSe3,-1.01


A3XSe3, space group P2_13: formation energy in kJ/mol (±3 kJ/mol per atom)

| A \ X | As | Sb | Bi |
| --- | --- | --- | --- |
| Na | -640 | -663 |  |
| K | -714 | -747 | -722 |
| Rb |  | -749 | -722 |
| Cs |  | -773 | -746 |


Reactions of Lu2Se3 with selenides of the alkaline earth metals (±20 kJ/mol)

| element | reaction | energy per formula unit of product (kJ/mol) |
| --- | --- | --- |
| Mg | MgSe + Lu2Se3 ⟶ MgLu2Se4 | -6 |
| Sr | SrSe + Lu2Se3 ⟶ SrLu2Se4 | -26 |
| Ba | BaSe + Lu2Se3 ⟶ BaLu2Se4 | -48 |


Average Na voltages between lowest structures, 0 K (±0.13 V)

composition without Na  step                  Na per unit of it  voltage against Na metal (V)
BiSe2                   BiSe2 to NaBiSe2      0 to 1             2.24
CoSe2                   CoSe2 to Na2CoSe2     0 to 2             1.58
CrSe2                   Na2Cr3Se6 to NaCrSe2  0.67 to 1          2.61
Cr5Se8                  Cr5Se8 to NaCr5Se8    0 to 1             2.15